# Relaxed crystal structures (computed, from a machine-learned potential, ±0.05 eV/atom)

ZnCrO2
Space group P-1 (No. 2), 16 atoms in the conventional cell
Cell: a = 2.939 Å, b = 8.024 Å, c = 8.415 Å, α = 89.22 °, β = 82.11 °, γ = 86.01 °
Zn ×2 at 0.7585 0.9157 0.2669
Zn ×2 at 0.2520 0.2658 0.1089
Cr ×2 at 0.3647 0.7888 0.5727
Cr ×2 at 0.1549 0.5858 0.1990
O ×2 at 0.0653 0.2545 0.5778
O ×2 at 0.3165 0.5956 0.7860
O ×2 at 0.7827 0.9084 0.7258
O ×2 at 0.6521 0.7448 0.1177
Volume 49.0 Å³ per formula unit, formation energy -1.626 eV/atom

CrZrO4
Space group P1 (No. 1), 24 atoms in the conventional cell
Cell: a = 4.721 Å, b = 4.841 Å, c = 11.518 Å, α = 90.54 °, β = 90.71 °, γ = 90.03 °
Zr ×1 at 0.0181 0.2561 0.1615
Zr ×1 at 0.0003 0.7275 0.8382
Zr ×1 at 0.4955 0.2758 0.6620
Zr ×1 at 0.4793 0.7601 0.3383
Cr ×1 at 0.9867 0.2632 0.4271
Cr ×1 at 0.9898 0.7698 0.5727
Cr ×1 at 0.5173 0.7515 0.0726
Cr ×1 at 0.4935 0.2326 0.9275
O ×1 at 0.7814 0.4105 0.3137
O ×1 at 0.7800 0.9125 0.6852
O ×1 at 0.7258 0.4279 0.0516
O ×1 at 0.7348 0.9376 0.9504
O ×1 at 0.7728 0.9385 0.4471
O ×1 at 0.7733 0.4401 0.5506
O ×1 at 0.7191 0.9070 0.1867
O ×1 at 0.7217 0.4073 0.8105
O ×1 at 0.2844 0.5834 0.1897
O ×1 at 0.2828 0.0883 0.8134
O ×1 at 0.2272 0.5593 0.4532
O ×1 at 0.2275 0.0616 0.5493
O ×1 at 0.2717 0.0489 0.0482
O ×1 at 0.2808 0.5591 0.9500
O ×1 at 0.2194 0.5939 0.6911
O ×1 at 0.2166 0.0872 0.3097
Volume 65.8 Å³ per formula unit, formation energy -2.845 eV/atom

Cr3Os
Space group Pm-3n (No. 223), 8 atoms in the conventional cell
Cell: a = 4.655 Å
Cr ×6 at 0.7500 0.5000 0.0000
Os ×2 at 0.5000 0.5000 0.5000
Volume 50.4 Å³ per formula unit, formation energy 0.045 eV/atom

Cr3Os
Space group Cmmm (No. 65), 8 atoms in the conventional cell
Cell: a = 2.896 Å, b = 4.257 Å, c = 8.218 Å
Cr ×4 at 0.0000 0.0000 0.2409
Cr ×2 at 0.0000 0.5000 0.0000
Os ×2 at 0.0000 0.5000 0.5000
Volume 50.7 Å³ per formula unit, formation energy 0.167 eV/atom

CrOs2Si
Space group Fm-3m (No. 225), 16 atoms in the conventional cell
Cell: a = 5.909 Å
Cr ×4 at 0.0000 0.0000 0.5000
Si ×4 at 0.0000 0.5000 0.5000
Os ×8 at 0.7500 0.7500 0.7500
Volume 51.6 Å³ per formula unit, formation energy -0.147 eV/atom

V2CrOs
Space group Fm-3m (No. 225), 16 atoms in the conventional cell
Cell: a = 5.936 Å
V ×8 at 0.2500 0.2500 0.2500
Cr ×4 at 0.5000 0.0000 0.5000
Os ×4 at 0.0000 0.0000 0.5000
Volume 52.3 Å³ per formula unit, formation energy -0.304 eV/atom

* * *

# Relaxed crystal structure (±0.05 eV per atom)

CrP2
Space group C2/m (No. 12), 12 atoms in the conventional cell
Cell: a = 8.183 Å, b = 3.015 Å, c = 7.067 Å, β = 119.57 °
Cr ×4 at 0.8419 0.0000 0.2952; neighbours 8 P at 2.33–2.48 Å, 3 Cr at 2.77–3.01 Å
P ×4 at 0.6429 0.5000 0.0282; neighbours 3 P at 2.17–2.49 Å, 3 Cr at 2.33 Å
P ×4 at 0.8991 0.5000 0.6000; neighbours 5 Cr at 2.40–2.48 Å
Volume 37.9 Å³ per formula unit, formation energy -1.32 eV per formula unit